## Crystal structures (computed, ±0.03 eV per atom)

### Na4MgNi2O6
Space group Cm (No. 8), 26 atoms in the conventional cell
Cell: a = 5.179 Å, b = 8.742 Å, c = 6.930 Å, β = 106.56 °
Na ×4 at 0.7052 0.6850 0.5097; neighbours 6 O at 2.28–2.98 Å
Na ×2 at 0.9719 0.5000 0.2575; neighbours 4 O at 2.14–2.65 Å
Na ×2 at 0.4283 0.5000 0.1263; neighbours 8 O at 2.27–2.92 Å
Mg ×2 at 0.3559 0.5000 0.7093; neighbours 4 O at 1.90–2.00 Å
Ni ×4 at 0.9265 0.6879 0.9473; neighbours 5 O at 1.87–2.03 Å
O ×2 at 0.3821 0.5000 0.4419; neighbours 1 Mg at 1.90 Å, 6 Na at 2.14–2.98 Å
O ×4 at 0.1420 0.3261 0.7700; neighbours 2 Ni at 1.88–2.03 Å, 1 Mg at 2.00 Å, 3 Na at 2.28–2.92 Å
O ×4 at 0.7195 0.7146 0.1273; neighbours 2 Ni at 1.87 Å, 4 Na at 2.32–2.72 Å
O ×2 at 0.7378 0.5000 0.8638; neighbours 2 Ni at 1.91 Å, 1 Mg at 1.96 Å, 4 Na at 2.65–2.90 Å
Volume 150.4 Å³ per formula unit, formation energy -18.97 eV per formula unit

### Na2MgNi2O4
Space group Cm (No. 8), 18 atoms in the conventional cell
Cell: a = 5.351 Å, b = 2.951 Å, c = 12.686 Å, β = 98.54 °
Na ×2 at 0.8842 0.5000 0.6737; neighbours 6 O at 2.31–2.52 Å
Na ×2 at 0.6129 0.0000 0.2694; neighbours 6 O at 2.31–2.46 Å
Mg ×2 at 0.1235 0.0000 0.8735; neighbours 3 O at 1.91 Å
Ni ×2 at 0.9985 0.0000 0.4715; neighbours 6 O at 1.94–2.17 Å
Ni ×2 at 0.8804 0.0000 0.0714; neighbours 3 O at 1.92 Å
O ×2 at 0.6687 0.0000 0.5521; neighbours 3 Ni at 1.94–2.17 Å, 3 Na at 2.31 Å
O ×2 at 0.8283 0.5000 0.3908; neighbours 3 Ni at 1.94–2.17 Å, 3 Na at 2.31 Å
O ×2 at 0.7302 0.5000 0.1360; neighbours 3 Ni at 1.92 Å, 3 Na at 2.40–2.46 Å
O ×2 at 0.2745 0.5000 0.8117; neighbours 3 Mg at 1.91 Å, 3 Na at 2.43–2.52 Å
Volume 99.1 Å³ per formula unit, formation energy -13.36 eV per formula unit

### Na8MgNi2O8
Space group P1 (No. 1), 19 atoms in the conventional cell
Cell: a = 5.496 Å, b = 5.844 Å, c = 8.768 Å, α = 72.41 °, β = 87.27 °, γ = 70.58 °
Na ×1 at 0.0205 0.4700 0.1687; neighbours 5 O at 2.37–2.55 Å
Na ×1 at 0.5167 0.9842 0.1630; neighbours 4 O at 2.29–2.35 Å
Na ×1 at 0.5381 0.3950 0.3373; neighbours 5 O at 2.30–2.92 Å
Na ×1 at 0.0311 0.9051 0.3412; neighbours 5 O at 2.30–2.63 Å
Na ×1 at 0.0242 0.3080 0.5232; neighbours 4 O at 2.15–2.49 Å
Na ×1 at 0.5328 0.1766 0.7428; neighbours 4 O at 2.28–2.56 Å
Na ×1 at 0.8582 0.4774 0.8056; neighbours 4 O at 2.20–2.43 Å
Na ×1 at 0.5118 0.6468 0.9579; neighbours 5 O at 2.20–2.80 Å
Mg ×1 at 0.0846 0.8520 0.7202; neighbours 4 O at 1.96–2.02 Å
Ni ×1 at 0.5648 0.8446 0.5023; neighbours 4 O at 1.84–1.93 Å
Ni ×1 at 0.0115 0.9781 0.9983; neighbours 4 O at 1.81–1.93 Å
O ×1 at 0.2616 0.7489 0.1474; neighbours 1 Ni at 1.81 Å, 5 Na at 2.20–2.38 Å
O ×1 at 0.7868 0.2287 0.0697; neighbours 1 Ni at 1.83 Å, 6 Na at 2.34–2.92 Å
O ×1 at 0.7535 0.6569 0.3753; neighbours 1 Ni at 1.84 Å, 5 Na at 2.15–2.55 Å
O ×1 at 0.3065 0.1222 0.3734; neighbours 1 Ni at 1.85 Å, 5 Na at 2.20–2.40 Å
O ×1 at 0.7969 0.9934 0.5581; neighbours 1 Ni at 1.92 Å, 1 Mg at 1.96 Å, 4 Na at 2.34–2.56 Å
O ×1 at 0.4357 0.6424 0.6820; neighbours 1 Ni at 1.93 Å, 1 Mg at 1.99 Å, 3 Na at 2.37–2.48 Å
O ×1 at 0.8782 0.7757 0.9145; neighbours 1 Ni at 1.91 Å, 1 Mg at 2.02 Å, 4 Na at 2.26–2.56 Å
O ×1 at 0.1450 0.1150 0.7956; neighbours 1 Ni at 1.93 Å, 1 Mg at 1.97 Å, 4 Na at 2.20–2.80 Å
Volume 252.7 Å³ per formula unit, formation energy -28.88 eV per formula unit